In3NO3 polymorphs (computed, ±1.1 kcal/mol)

a) R-3m, 94.0 Å³ per formula unit, relative energy 0.0 kcal/mol
   In: 2 N at 2.13 Å, 4 O at 2.25 Å
   In: 1 N at 2.09 Å, 3 O at 2.10 Å
   In: 6 O at 2.18 Å
   N: 4 In at 2.09–2.13 Å
   O: 4 In at 2.10–2.25 Å

b) Ima2, 94.1 Å³ per formula unit, relative energy 3.6 kcal/mol
   In: 2 N at 2.13 Å, 4 O at 2.23–2.26 Å
   In: 1 N at 2.06 Å, 3 O at 2.11–2.13 Å
   In: 1 N at 2.12 Å, 5 O at 2.19–2.23 Å
   N: 4 In at 2.06–2.13 Å
   O: 4 In at 2.13–2.26 Å
   O: 4 In at 2.11–2.23 Å